## Crystal structures (computed, ±0.03 eV/atom)

### Tl2SiF6
Space group Fm-3m (No. 225), 36 atoms in the conventional cell
Cell: a = 8.423 Å
Tl ×8 at 0.2500 0.2500 0.7500; neighbours 12 F at 3.01 Å
Si ×4 at 0.5000 0.5000 0.0000; neighbours 6 F at 1.69 Å
F ×24 at 0.0000 0.7995 0.0000; neighbours 1 Si at 1.69 Å, 4 Tl at 3.01 Å
Volume 149.4 Å³ per formula unit, formation energy −2.805 eV/atom
Same arrangement of atoms: Rb2PtH6, Cs2CoF6, Rb2GeF6, Cs2GeF6

### SmF3
Space group Pnma (No. 62), 16 atoms in the conventional cell
Cell: a = 6.635 Å, b = 7.020 Å, c = 4.375 Å
Sm ×4 at 0.1335 0.7500 0.9368; neighbours 9 F at 2.35–2.46 Å
F ×4 at 0.4813 0.7500 0.0761; neighbours 3 Sm at 2.36–2.46 Å
F ×8 at 0.6648 0.0657 0.3931; neighbours 3 Sm at 2.35–2.37 Å
Volume 50.9 Å³ per formula unit, formation energy −4.386 eV/atom

### Sm2F
Space group Cm (No. 8), 30 atoms in the conventional cell
Cell: a = 29.383 Å, b = 4.111 Å, c = 8.179 Å, β = 97.96 °
Sm ×2 at 0.5008 0.5000 0.0003; neighbours 2 F at 2.47 Å
Sm ×2 at 0.5967 0.0000 0.7932; neighbours 3 F at 2.48 Å
Sm ×2 at 0.6964 0.5000 0.5997; neighbours 2 F at 2.48 Å
Sm ×2 at 0.8002 0.0000 0.9010; neighbours 2 F at 2.47 Å
Sm ×2 at 0.7999 0.0000 0.3996; neighbours 2 F at 2.47 Å
Sm ×2 at 0.8954 0.5000 0.6977; neighbours 2 F at 2.48 Å
Sm ×2 at 0.9051 0.5000 0.2021; neighbours 2 F at 2.48 Å
Sm ×2 at 1.0000 0.0000 0.5004; neighbours 2 F at 2.47 Å
Sm ×2 at 0.6023 0.0000 0.3014; neighbours 1 F at 2.48 Å
Sm ×2 at 0.7040 0.5000 0.1024; neighbours 2 F at 2.49 Å
F ×2 at 0.8476 0.0000 0.6736; neighbours 4 Sm at 2.47 Å
F ×2 at 0.9529 0.0000 0.2260; neighbours 4 Sm at 2.47 Å
F ×2 at 0.5485 0.5000 0.7736; neighbours 4 Sm at 2.48 Å
F ×2 at 0.6485 0.0000 0.5784; neighbours 4 Sm at 2.48 Å
F ×2 at 0.7520 0.0000 0.1257; neighbours 4 Sm at 2.47–2.49 Å
Volume 97.9 Å³ per formula unit, formation energy −1.778 eV/atom

### SmF3
Space group P3c1 (No. 158), 24 atoms in the conventional cell
Cell: a = 6.906 Å, c = 7.074 Å
Sm ×6 at 0.3416 0.0073 0.2281; neighbours 11 F at 2.31–3.00 Å
F ×2 at 0.6667 0.3333 0.6557; neighbours 3 Sm at 2.31 Å
F ×2 at 0.0000 0.0000 0.2705; neighbours 3 Sm at 2.35 Å
F ×2 at 0.3333 0.6667 0.7737; neighbours 3 Sm at 2.35 Å
F ×6 at 0.9415 0.3321 0.8973; neighbours 4 Sm at 2.37–3.00 Å
F ×6 at 0.0473 0.3343 0.5572; neighbours 4 Sm at 2.36–2.75 Å
Volume 48.7 Å³ per formula unit, formation energy −4.380 eV/atom
Same arrangement of atoms: NdF3

### SnF4
Space group C2/c (No. 15), 20 atoms in the conventional cell
Cell: a = 9.985 Å, b = 5.603 Å, c = 5.150 Å, β = 112.12 °
Sn ×4 at 0.5000 0.3151 0.7500; neighbours 6 F at 1.88–2.07 Å
F ×8 at 0.3695 0.1068 0.4907; neighbours 1 Sn at 1.88 Å
F ×8 at 0.6076 0.5978 0.0017; neighbours 2 Sn at 2.02–2.07 Å
Volume 66.7 Å³ per formula unit, formation energy −2.515 eV/atom

### SnF3
Space group Fm-3m (No. 225), 32 atoms in the conventional cell
Cell: a = 8.676 Å
Sn ×4 at 0.5000 0.0000 0.0000; neighbours 6 F at 1.96 Å
Sn ×4 at 0.0000 0.5000 0.5000; neighbours 6 F at 2.38 Å
F ×24 at 0.0000 0.7257 0.0000; neighbours 2 Sn at 1.96–2.38 Å
Volume 81.6 Å³ per formula unit, formation energy −2.532 eV/atom